Crystal structures of SnCN2SCl2 (computed, ±1.1 kcal/mol)

a) P2_1/c, 176.1 Å³ per formula unit, relative energy 0.0 kcal/mol; a = 7.258 Å, b = 13.992 Å, c = 7.141 Å, β = 103.7 °
   Sn (0.032, 0.709, 0.888): 2 Cl at 2.31 Å, 2 S at 2.37 Å
   C (0.442, 0.007, 0.754): 2 N at 1.23 Å
   S (0.850, 0.797, 0.624): 2 Sn at 2.37 Å
   N (0.348, 0.081, 0.727): 1 C at 1.23 Å
   N (0.538, 0.933, 0.785): 1 C at 1.23 Å
   Cl (0.104, 0.944, 0.306): 1 Sn at 2.31 Å
   Cl (0.324, 0.777, 0.018): 1 Sn at 2.31 Å

b) P2_1/c, 163.1 Å³ per formula unit, relative energy 7.5 kcal/mol; a = 5.431 Å, b = 17.402 Å, c = 7.223 Å, β = 107.1 °
   Sn (0.561, 0.841, 0.805): 3 Cl at 2.46–2.92 Å, 1 S at 2.99 Å
   C (0.870, 0.586, 0.778): 2 N at 1.38 Å, 1 S at 1.60 Å
   S (0.572, 0.572, 0.664): 1 C at 1.60 Å, 1 Sn at 2.99 Å
   N (0.091, 0.569, 0.924): 1 N at 1.29 Å, 1 C at 1.38 Å
   N (0.101, 0.623, 0.805): 1 N at 1.29 Å, 1 C at 1.38 Å
   Cl (0.784, 0.738, 0.036): 2 Sn at 2.50–2.92 Å
   Cl (0.959, 0.914, 0.842): 1 Sn at 2.46 Å


Crystal structures of SnF3 (±3 kJ/mol)

a) P-1, 61.0 Å³ per formula unit, energy above the lowest 3.7 kJ/mol; a = 4.012 Å, b = 7.902 Å, c = 8.390 Å, α = 101.4 °, β = 102.4 °, γ = 103.5 °
   Sn (0.494, 0.248, 0.746): 6 F at 1.92–2.01 Å
   Sn (0.318, 0.242, 0.243): 6 F at 2.04–2.81 Å
   F (0.570, 0.688, 0.468): 2 Sn at 1.94–2.30 Å
   F (0.568, 0.196, 0.963): 2 Sn at 1.92–2.74 Å
   F (0.995, 0.248, 0.748): 2 Sn at 2.01 Å
   F (0.672, 0.005, 0.363): 2 Sn at 1.92–2.81 Å
   F (0.146, 0.634, 0.686): 2 Sn at 2.04–2.43 Å
   F (0.339, 0.494, 0.146): 2 Sn at 1.95–2.29 Å

b) Fm-3m, 81.6 Å³ per formula unit, energy above the lowest 0.0 kJ/mol; a = 8.676 Å
   Sn (0.500, 0.000, 0.000): 6 F at 1.96 Å
   Sn (0.000, 0.500, 0.500): 6 F at 2.38 Å
   F (0.000, 0.726, 0.000): 2 Sn at 1.96–2.38 Å


Crystal structures of SnGe2O6 (±6 kJ/mol)

a) P2_1/c, 117.0 Å³ per formula unit, relative energy 0.0 kJ/mol; a = 9.612 Å, b = 9.001 Å, c = 5.564 Å, β = 103.5 °
   Sn: 6 O at 1.97–2.12 Å
   Ge: 4 O at 1.72–1.78 Å
   O: 1 to 2 Ge at 1.72–1.78 Å, 0 to 2 Sn at 1.97–2.12 Å

b) C2/c, 117.0 Å³ per formula unit, relative energy 0.0 kJ/mol; a = 9.913 Å, b = 9.004 Å, c = 5.565 Å, β = 109.6 °
   Sn: 6 O at 1.97–2.12 Å
   Ge: 4 O at 1.72–1.78 Å
   O: 1 to 2 Ge at 1.72–1.78 Å, 0 to 2 Sn at 1.97–2.12 Å


Crystal structures of SnGe3 (±7 meV/atom)

A) Cm, 82.5 Å³ per formula unit, relative energy 0 meV/atom
   Sn: 6 Ge at 2.80–3.11 Å
   Ge: 4 Ge at 2.58–2.66 Å, 1 Sn at 2.84 Å
   Ge: 4 Ge at 2.58–2.66 Å, 1 Sn at 2.84 Å
   Ge: 2 Ge at 2.64 Å, 4 Sn at 2.80–3.11 Å

B) Pm-3m, 82.4 Å³ per formula unit, relative energy 156 meV/atom
   Sn: 12 Ge at 3.08 Å
   Ge: 4 Sn at 3.08 Å


Crystal structures of SnH4 (±0.8 kcal/mol)

A) P1, 81.2 Å³ per formula unit, relative energy 0.1 kcal/mol
   Sn: 8 Sn at 3.13–3.41 Å
   H: 0 to 1 H at 0.74 Å
B) P1, 65.2 Å³ per formula unit, relative energy 26.9 kcal/mol
   Sn: 3 H at 1.73–1.93 Å
   H: 0 to 2 Sn at 1.73–1.93 Å
C) C2/c, 75.0 Å³ per formula unit, relative energy 26.2 kcal/mol
   Sn: 4 H at 1.70 Å
   H: 1 Sn at 1.70 Å
D) P1, 78.6 Å³ per formula unit, relative energy 37.1 kcal/mol
   Sn: 3 H at 1.77–2.00 Å
   H: 0 to 2 Sn at 1.77–2.00 Å
E) P1, 80.7 Å³ per formula unit, relative energy 0.0 kcal/mol
   Sn: 8 Sn at 3.13–3.41 Å
   H: 0 to 1 H at 0.74 Å


Crystal structures of SnH4NSO4F (±7 meV/atom)

1) P2_1/c, 137.0 Å³ per formula unit, energy above the lowest 0 meV/atom; a = 4.802 Å, b = 14.100 Å, c = 8.095 Å, β = 90.3 °
   Sn: 1 F at 2.02 Å, 3 O at 2.18–2.45 Å
   H: 1 N at 1.02 Å
   S: 4 O at 1.45–1.50 Å
   N: 4 H at 1.02 Å
   O: 1 S at 1.45–1.50 Å, 0 to 1 Sn at 2.18–2.45 Å
   F: 1 Sn at 2.02 Å

2) P2_1/c, 137.1 Å³ per formula unit, energy above the lowest 70 meV/atom; a = 5.379 Å, b = 13.447 Å, c = 7.598 Å, β = 93.4 °
   Sn: 1 F at 2.08 Å, 1 N at 2.22 Å, 3 O at 2.27–2.88 Å
   H: 0 to 1 N at 1.02 Å, 0 to 1 O at 1.01 Å
   S: 4 O at 1.44–1.56 Å
   N: 3 H at 1.02 Å, 1 Sn at 2.22 Å
   O: 1 S at 1.44–1.56 Å, 0 to 1 Sn at 2.27–2.88 Å, 0 to 1 H at 1.01 Å
   F: 1 Sn at 2.08 Å